## Crystal structure (calculated, machine-learned potential, ±0.03 eV per atom)

KLaNbWO6
Space group F-43m (No. 216), 40 atoms in the conventional cell
Cell: a = 7.962 Å
K ×4 at 0.7500 0.7500 0.2500; neighbours 12 O at 2.81 Å
La ×4 at 0.2500 0.7500 0.2500; neighbours 12 O at 2.81 Å
Nb ×4 at 0.5000 0.0000 0.5000; neighbours 6 O at 2.01 Å
W ×4 at 0.5000 0.5000 0.5000; neighbours 6 O at 1.98 Å
O ×24 at 0.7481 0.5000 0.5000; neighbours 1 W at 1.98 Å, 1 Nb at 2.01 Å, 2 La at 2.81 Å, 2 K at 2.81 Å
Volume 126.2 Å³ per formula unit, formation energy -26.97 eV per formula unit

---

## Crystal structure (±3 kJ/mol per atom)

Na9CaTa5Si9O36
Space group P1 (No. 1), 120 atoms in the conventional cell
Cell: a = 8.958 Å, b = 12.803 Å, c = 15.511 Å, α = 114.11 °, β = 106.60 °, γ = 90.55 °
Na: neighbours 5 to 9 O at 2.27–3.05 Å
Ca: neighbours 6 O at 2.21–2.35 Å
Ta: neighbours 6 O at 1.87–2.09 Å
Si: neighbours 4 O at 1.57–1.68 Å
O: neighbours 1 Si at 1.57–1.68 Å, 0 to 1 Ta at 1.87–2.09 Å, 0 to 3 Na at 2.27–3.05 Å, 0 to 1 Ca at 2.21–2.35 Å
Volume 769.9 Å³ per formula unit, formation energy -17105 kJ/mol